Crystal structures (computed, machine-learned potential, ±1.2 kcal/mol per atom)

SiO2
Space group P6_122 (No. 178), 180 atoms in the conventional cell
Cell: a = 11.913 Å, c = 29.861 Å
Si ×12 at 0.6950 0.3739 0.0336; neighbours 4 O at 1.60 Å
Si ×12 at 0.5286 0.4129 0.9668; neighbours 4 O at 1.60 Å
Si ×12 at 0.2963 0.3956 0.8511; neighbours 4 O at 1.60 Å
Si ×12 at 0.2462 0.3343 0.9508; neighbours 4 O at 1.60 Å
Si ×12 at 0.9675 0.1208 0.9668; neighbours 4 O at 1.60–1.62 Å
O ×6 at 0.9185 0.0000 0.0000; neighbours 2 Si at 1.60 Å
O ×12 at 0.3413 0.5774 0.3331; neighbours 2 Si at 1.60 Å
O ×12 at 0.1219 0.2137 0.9729; neighbours 2 Si at 1.60 Å
O ×6 at 0.9321 0.0679 0.9167; neighbours 2 Si at 1.60 Å
O ×12 at 0.9009 0.2072 0.9776; neighbours 2 Si at 1.60 Å
O ×6 at 0.6423 0.3211 0.0833; neighbours 2 Si at 1.61 Å
O ×12 at 0.3731 0.3305 0.9665; neighbours 2 Si at 1.60 Å
O ×12 at 0.7694 0.3021 0.0151; neighbours 2 Si at 1.60 Å
O ×12 at 0.7903 0.5287 0.0344; neighbours 2 Si at 1.61 Å
O ×12 at 0.2308 0.3218 0.8972; neighbours 2 Si at 1.61 Å
O ×12 at 0.5791 0.5579 0.9848; neighbours 2 Si at 1.61 Å
O ×6 at 0.5818 0.4182 0.9167; neighbours 2 Si at 1.61 Å
Volume 61.2 Å³ per formula unit, formation energy -217 kcal/mol

---

Rb2NaN3O9
Space group Pmc2_1 (No. 26), 30 atoms in the conventional cell
Cell: a = 5.263 Å, b = 8.868 Å, c = 9.479 Å
Rb ×2 at 0.5000 0.9212 0.8308; neighbours 11 O at 2.88–3.22 Å
Rb ×2 at 0.5000 0.6228 0.1585; neighbours 11 O at 2.90–3.28 Å
Na ×2 at 0.0000 0.3026 0.1196; neighbours 8 O at 2.29–2.63 Å
N ×2 at 0.0000 0.9485 0.1275; neighbours 3 O at 1.24–1.26 Å
N ×2 at 0.0000 0.5902 0.9170; neighbours 3 O at 1.25 Å
N ×2 at 0.5000 0.7476 0.4818; neighbours 3 O at 1.25 Å
O ×2 at 0.0000 0.0618 0.2080; neighbours 1 N at 1.26 Å, 1 Na at 2.29 Å, 2 Rb at 2.88 Å
O ×4 at 0.7940 0.8937 0.0889; neighbours 1 N at 1.24 Å, 3 Rb at 2.90–3.22 Å
O ×2 at 0.0000 0.5474 0.0430; neighbours 1 N at 1.25 Å, 1 Na at 2.29 Å, 2 Rb at 2.93 Å
O ×4 at 0.2055 0.6118 0.8543; neighbours 1 N at 1.25 Å, 1 Na at 2.59 Å, 3 Rb at 3.16–3.28 Å
O ×2 at 0.5000 0.6996 0.6064; neighbours 1 N at 1.26 Å, 2 Na at 2.63 Å, 2 Rb at 2.90 Å
O ×4 at 0.7064 0.7715 0.4206; neighbours 1 N at 1.25 Å, 1 Na at 2.53 Å, 2 Rb at 3.01–3.05 Å
Volume 221.2 Å³ per formula unit, formation energy -358 kcal/mol

---

Cr5NiSn12
Space group C222 (No. 21), 36 atoms in the conventional cell
Cell: a = 5.451 Å, b = 9.285 Å, c = 13.536 Å
Cr ×4 at 0.5000 0.5000 0.1694; neighbours 2 Cr at 2.69 Å, 8 Sn at 2.74–2.85 Å
Cr ×4 at 0.7500 0.2500 0.1687; neighbours 2 Cr at 2.69 Å, 8 Sn at 2.75–2.84 Å
Cr ×2 at 0.5000 0.0000 0.5000; neighbours 8 Sn at 2.71–2.79 Å, 2 Ni at 2.73 Å
Ni ×2 at 0.0000 0.0000 0.5000; neighbours 8 Sn at 2.71–2.79 Å, 2 Cr at 2.73 Å
Sn ×8 at 0.2505 0.0805 0.6643; neighbours 3 Cr at 2.71–2.75 Å, 1 Ni at 2.71 Å, 8 Sn at 3.10–3.47 Å
Sn ×4 at 0.5000 0.3333 0.0000; neighbours 4 Cr at 2.77 Å, 11 Sn at 3.09–3.46 Å
Sn ×4 at 0.2500 0.7500 0.5544; neighbours 2 Ni at 2.79 Å, 2 Cr at 2.79 Å, 7 Sn at 2.96–3.41 Å
Sn ×4 at 0.7500 0.7500 0.2268; neighbours 4 Cr at 2.80–2.84 Å, 9 Sn at 2.96–3.47 Å
Sn ×4 at 0.5000 0.0000 0.8917; neighbours 4 Cr at 2.81–2.85 Å, 11 Sn at 2.93–3.46 Å
Volume 342.6 Å³ per formula unit, formation energy 6 kcal/mol

---

RuAs2
Space group Pnnm (No. 58), 6 atoms in the conventional cell
Cell: a = 5.420 Å, b = 6.163 Å, c = 2.961 Å
As ×4 at 0.3303 0.8662 0.0000; neighbours 3 Ru at 2.44–2.47 Å, 1 As at 2.47 Å
Ru ×2 at 0.5000 0.5000 0.0000; neighbours 6 As at 2.44–2.47 Å, 2 Ru at 2.96 Å
Volume 49.5 Å³ per formula unit, formation energy -33 kcal/mol

---

Tl9Ca11O24
Space group P2_1/m (No. 11), 88 atoms in the conventional cell
Cell: a = 11.203 Å, b = 6.647 Å, c = 16.449 Å, β = 90.17 °
Ca ×2 at 0.1029 0.2500 0.6422; neighbours 7 O at 2.41–2.59 Å
Ca ×2 at 0.1041 0.7500 0.6448; neighbours 7 O at 2.41–2.66 Å
Ca ×2 at 0.1346 0.7500 0.0413; neighbours 6 O at 2.32–2.47 Å
Ca ×2 at 0.1351 0.2500 0.0410; neighbours 6 O at 2.32–2.43 Å
Ca ×2 at 0.1698 0.2500 0.2752; neighbours 6 O at 2.31–2.48 Å
Ca ×2 at 0.1698 0.7500 0.2757; neighbours 6 O at 2.30–2.47 Å
Ca ×2 at 0.3302 0.2500 0.7749; neighbours 6 O at 2.30–2.48 Å
Ca ×2 at 0.3663 0.2500 0.5406; neighbours 6 O at 2.33–2.41 Å
Ca ×2 at 0.3647 0.7500 0.5402; neighbours 6 O at 2.34–2.40 Å
Ca ×2 at 0.3951 0.2500 0.1479; neighbours 7 O at 2.42–2.74 Å
Ca ×2 at 0.3941 0.7500 0.1476; neighbours 7 O at 2.45–2.67 Å
Tl ×4 at 0.0842 0.4999 0.8541; neighbours 6 O at 2.19–2.58 Å
Tl ×4 at 0.1348 0.0000 0.4544; neighbours 6 O at 2.10–2.49 Å
Tl ×2 at 0.3293 0.7500 0.7722; neighbours 6 O at 2.22–2.48 Å
Tl ×4 at 0.3651 0.4998 0.9557; neighbours 6 O at 2.11–2.47 Å
Tl ×4 at 0.4137 0.5010 0.3524; neighbours 6 O at 2.18–2.61 Å
O ×2 at 0.0001 0.2500 0.5007; neighbours 4 Tl at 2.37 Å, 2 Ca at 2.59–2.66 Å
O ×2 at 0.0000 0.5000 0.0000; neighbours 4 Ca at 2.34 Å, 2 Tl at 2.58 Å
O ×2 at 0.0401 0.7500 0.1668; neighbours 2 Tl at 2.19 Å, 2 Ca at 2.30–2.32 Å
O ×2 at 0.0399 0.2500 0.1661; neighbours 2 Tl at 2.19 Å, 2 Ca at 2.31–2.32 Å
O ×4 at 0.0506 0.4999 0.3398; neighbours 1 Tl at 2.10 Å, 4 Ca at 2.38–2.41 Å
O ×4 at 0.1944 0.9931 0.7414; neighbours 2 Tl at 2.23–2.27 Å, 3 Ca at 2.35–2.57 Å
O ×2 at 0.2193 0.2500 0.9051; neighbours 4 Tl at 2.40–2.47 Å, 2 Ca at 2.43–2.48 Å
O ×2 at 0.2214 0.7500 0.9036; neighbours 5 Tl at 2.40–2.48 Å, 1 Ca at 2.47 Å
O ×4 at 0.2188 0.0009 0.5687; neighbours 1 Tl at 2.10 Å, 4 Ca at 2.38–2.45 Å
O ×4 at 0.2806 0.5004 0.0699; neighbours 1 Tl at 2.11 Å, 4 Ca at 2.38–2.46 Å
O ×2 at 0.2837 0.2500 0.4050; neighbours 4 Tl at 2.38–2.49 Å, 2 Ca at 2.41–2.48 Å
O ×2 at 0.2796 0.7500 0.4062; neighbours 2 Ca at 2.40–2.47 Å, 4 Tl at 2.41–2.46 Å
O ×4 at 0.3086 0.5002 0.2403; neighbours 1 Tl at 2.18 Å, 4 Ca at 2.35–2.45 Å
O ×4 at 0.4454 0.5056 0.8387; neighbours 2 Tl at 2.13–2.35 Å, 3 Ca at 2.38–2.48 Å
O ×2 at 0.4603 0.2500 0.6668; neighbours 2 Tl at 2.20 Å, 2 Ca at 2.30–2.33 Å
O ×2 at 0.4555 0.7500 0.6684; neighbours 3 Tl at 2.22–2.25 Å, 1 Ca at 2.34 Å
O ×2 at 0.5000 0.5000 0.5000; neighbours 4 Ca at 2.34 Å, 2 Tl at 2.61 Å
O ×2 at 0.5008 0.2500 0.9976; neighbours 4 Tl at 2.35 Å, 2 Ca at 2.67–2.74 Å
Volume 612.4 Å³ per formula unit, formation energy -2109 kcal/mol

---

AgCrZrS4
Space group P1 (No. 1), 28 atoms in the conventional cell
Cell: a = 6.615 Å, b = 7.919 Å, c = 11.271 Å, α = 98.09 °, β = 98.08 °, γ = 90.08 °
Zr ×1 at 0.1083 0.7067 0.3635; neighbours 5 S at 2.41–2.64 Å
Zr ×1 at 0.7906 0.1121 0.0085; neighbours 6 S at 2.50–2.63 Å
Zr ×1 at 0.2859 0.8743 0.0025; neighbours 6 S at 2.48–2.70 Å
Zr ×1 at 0.3450 0.5308 0.6506; neighbours 5 S at 2.41–2.71 Å
Cr ×1 at 0.8761 0.2928 0.7009; neighbours 4 S at 2.12–2.27 Å
Cr ×1 at 0.5115 0.4864 0.2607; neighbours 5 S at 2.28–2.48 Å
Cr ×1 at 0.6449 0.0118 0.3623; neighbours 5 S at 2.22–2.47 Å
Cr ×1 at 0.3845 0.0042 0.6281; neighbours 5 S at 2.33–2.51 Å
Ag ×1 at 0.7740 0.7984 0.6696; neighbours 4 S at 2.40–2.65 Å
Ag ×1 at 0.0380 0.1762 0.3419; neighbours 4 S at 2.43–2.66 Å
Ag ×1 at 0.7497 0.6769 0.0077; neighbours 5 S at 2.51–3.16 Å
Ag ×1 at 0.3358 0.3148 0.9743; neighbours 5 S at 2.60–2.79 Å
S ×1 at 0.9389 0.3371 0.8925; neighbours 1 Cr at 2.12 Å, 1 Zr at 2.62 Å, 2 Ag at 2.67–3.16 Å
S ×1 at 0.2414 0.6604 0.1642; neighbours 1 Cr at 2.48 Å, 2 Zr at 2.51–2.70 Å
S ×1 at 0.9348 0.8560 0.8891; neighbours 2 Zr at 2.48–2.54 Å, 2 Ag at 2.51–2.53 Å
S ×1 at 0.1455 0.1326 0.1244; neighbours 2 Zr at 2.51–2.55 Å, 2 Ag at 2.62–2.79 Å
S ×1 at 0.7031 0.2893 0.3658; neighbours 2 Cr at 2.22–2.36 Å, 1 Ag at 2.43 Å
S ×1 at 0.1411 0.7795 0.6013; neighbours 1 Cr at 2.36 Å, 2 Zr at 2.47–2.64 Å, 1 Ag at 2.65 Å
S ×1 at 0.7338 0.7129 0.3596; neighbours 2 Cr at 2.36–2.44 Å, 1 Zr at 2.47 Å
S ×1 at 0.1771 0.2502 0.6362; neighbours 2 Cr at 2.22–2.38 Å, 1 Zr at 2.46 Å
S ×1 at 0.7109 0.0616 0.5862; neighbours 3 Cr at 2.27–2.47 Å, 1 Ag at 2.42 Å
S ×1 at 0.3131 0.9798 0.4097; neighbours 2 Cr at 2.35–2.42 Å, 1 Zr at 2.50 Å, 1 Ag at 2.50 Å
S ×1 at 0.6974 0.4978 0.6226; neighbours 1 Cr at 2.22 Å, 1 Ag at 2.40 Å, 1 Zr at 2.41 Å
S ×1 at 0.2819 0.4502 0.4065; neighbours 2 Zr at 2.41–2.71 Å, 1 Cr at 2.43 Å, 1 Ag at 2.66 Å
S ×1 at 0.6204 0.9559 0.1463; neighbours 1 Cr at 2.40 Å, 2 Zr at 2.50–2.58 Å, 1 Ag at 2.73 Å
S ×1 at 0.4554 0.0346 0.8548; neighbours 1 Cr at 2.51 Å, 2 Zr at 2.60–2.63 Å, 1 Ag at 2.61 Å
S ×1 at 0.6852 0.4144 0.1002; neighbours 1 Cr at 2.28 Å, 2 Ag at 2.51–2.60 Å, 1 Zr at 2.61 Å
S ×1 at 0.3756 0.6024 0.8701; neighbours 2 Zr at 2.44–2.56 Å, 2 Ag at 2.73 Å
Volume 144.6 Å³ per formula unit, formation energy -141 kcal/mol

---

K4NaCl5
Space group R-3m (No. 166), 30 atoms in the conventional cell
Cell: a = 4.299 Å, c = 53.174 Å
K ×6 at 0.0000 0.0000 0.3962; neighbours 6 Cl at 3.09 Å
K ×6 at 0.3333 0.6667 0.4654; neighbours 6 Cl at 3.09 Å
Na ×3 at 0.3333 0.6667 0.6667; neighbours 6 Cl at 2.90 Å
Cl ×6 at 0.6667 0.3333 0.6386; neighbours 3 Na at 2.90 Å, 3 K at 3.10 Å
Cl ×3 at 0.0000 0.0000 0.5000; neighbours 6 K at 3.09 Å
Cl ×6 at 0.3333 0.6667 0.5692; neighbours 6 K at 3.09 Å
Volume 283.8 Å³ per formula unit, formation energy -514 kcal/mol

---

ZnCr2O4
Space group C2/m (No. 12), 28 atoms in the conventional cell
Cell: a = 14.214 Å, b = 2.913 Å, c = 9.261 Å, β = 129.93 °
Zn ×4 at 0.1738 0.5000 0.1873; neighbours 5 O at 2.05–2.12 Å
Cr ×4 at 0.8659 0.5000 0.5453; neighbours 6 O at 1.91–2.14 Å
Cr ×4 at 0.8563 0.0000 0.1848; neighbours 6 O at 1.91–2.12 Å
O ×4 at 0.6335 0.5000 0.5908; neighbours 3 Cr at 1.93–1.99 Å, 1 Zn at 2.12 Å
O ×4 at 0.0373 0.5000 0.7553; neighbours 3 Cr at 1.91 Å
O ×4 at 0.8299 0.0000 0.6613; neighbours 2 Zn at 2.05 Å, 3 Cr at 2.06–2.14 Å
O ×4 at 0.2181 0.0000 0.0835; neighbours 3 Cr at 1.98–2.12 Å, 2 Zn at 2.05 Å
Volume 73.5 Å³ per formula unit, formation energy -329 kcal/mol